# Lowest-energy products of mixtures of solids, 0 K (computed, from a machine-learned potential)

RuS2 + Y2S3: no products of lower energy found

MnCl2 + LaCl3: no products of lower energy found

SmBr3 + TmBr3: no products of lower energy found

Tm2S3 + 3 Ca = 2 Tm + 3 CaS
Formation energies (kJ/mol): Tm2S3 -1140.9; Ca 0.0; Tm 0.0; CaS -475.2.
ΔE = 2×(0.0) + 3×(-475.2) − 1×(-1140.9) − 3×(0.0) ≈ -285 ± 30 kJ/mol

3 SiI4 + 4 Ce = 3 Si + 4 CeI3
Formation energies (kJ/mol): SiI4 -207; Ce 0; Si 0; CeI3 -657.
ΔE = 3×(0) + 4×(-657) − 3×(-207) − 4×(0) = -2007 ± 40 kJ/mol

KI + Tm: no products of lower energy found

3 HfO2 + 2 Sr = Hf + 2 SrHfO3
Formation energies (kJ/mol): HfO2 -1122.2; Sr 0.0; Hf 0.0; SrHfO3 -1801.0.
ΔE = 1×(0.0) + 2×(-1801.0) − 3×(-1122.2) − 2×(0.0) ≈ -235 ± 20 kJ/mol

SrS + Tl: no products of lower energy found